## Crystal structures (computed, ±5 kJ/mol per atom)

### NiBiSe
Space group P2_13 (No. 198), 12 atoms in the conventional cell
Cell: a = 6.187 Å
Ni ×4 at 0.2690 0.7310 0.2310
Bi ×4 at 0.3846 0.8846 0.6154
Se ×4 at 0.3751 0.3751 0.3751
Volume 59.2 Å³ per formula unit, formation energy -90 kJ/mol

### GePb3
Space group I4/mmm (No. 139), 8 atoms in the conventional cell
Cell: a = 4.768 Å, c = 9.563 Å
Ge ×2 at 0.0000 0.0000 0.0000
Pb ×4 at 0.5000 0.0000 0.7500
Pb ×2 at 0.5000 0.5000 0.0000
Volume 108.7 Å³ per formula unit, formation energy 76 kJ/mol
Same arrangement of atoms: SiPb3


### AgCNO
Space group Pmmn (No. 59), 8 atoms in the conventional cell, origin choice 2
Cell: a = 3.550 Å, b = 5.559 Å, c = 5.562 Å
Ag ×2 at 0.2500 0.7500 0.3945; neighbours 2 C at 2.26 Å, 2 O at 2.48 Å
C ×2 at 0.2500 0.2500 0.8574; neighbours 1 N at 1.17 Å, 2 Ag at 2.26 Å
N ×2 at 0.7500 0.7500 0.9317; neighbours 1 C at 1.17 Å, 1 O at 1.26 Å
O ×2 at 0.2500 0.2500 0.2944; neighbours 1 N at 1.26 Å, 2 Ag at 2.48 Å
Volume 54.9 Å³ per formula unit, formation energy 188 kJ/mol

### Mg12Ho8Zn61
Space group Im-3 (No. 204), 162 atoms in the conventional cell
Cell: a = 13.989 Å
Ho ×16 at 0.8130 0.8130 0.8130; neighbours 12 Zn at 2.93–3.17 Å, 1 Ho at 3.05 Å, 3 Mg at 3.34 Å
Mg ×24 at 0.6172 0.8180 0.5000; neighbours 12 Zn at 2.90–3.28 Å, 1 Mg at 3.28 Å, 2 Ho at 3.34 Å
Zn ×24 at 0.1543 0.0983 0.0000; neighbours 7 Zn at 2.47–2.75 Å, 2 Ho at 2.93 Å, 3 Mg at 3.12–3.13 Å
Zn ×24 at 0.5000 0.8139 0.6747; neighbours 7 Zn at 2.47–2.99 Å, 2 Mg at 2.94 Å, 2 Ho at 3.17 Å
Zn ×48 at 0.8170 0.1579 0.5929; neighbours 8 Zn at 2.57–3.00 Å, 2 Mg at 2.90–3.10 Å, 2 Ho at 3.11–3.12 Å
Zn ×12 at 0.5896 0.5000 0.0000; neighbours 8 Zn at 2.51–2.88 Å, 4 Mg at 3.28 Å
Zn ×12 at 0.0000 0.5000 0.7202; neighbours 11 Zn at 2.66–3.00 Å, 2 Mg at 2.92 Å
Zn ×2 at 0.0000 0.0000 0.0000; neighbours 12 Zn at 2.56 Å
Volume 1368.7 Å³ per formula unit, formation energy -1297 kJ/mol